## Relaxed crystal structures (calculated, ±0.05 eV per atom)

### AgIn5Se8
Space group P-42m (No. 111), 14 atoms in the conventional cell
Cell: a = 5.746 Å, c = 11.683 Å
In ×4; neighbours 4 Se at 2.54–2.64 Å
In ×1; neighbours 4 Se at 2.59 Å
Ag ×1; neighbours 4 Se at 2.64 Å
Se ×4; neighbours 3 In at 2.59–2.64 Å
Se ×4; neighbours 2 In at 2.54 Å, 1 Ag at 2.64 Å
Volume 385.8 Å³ per formula unit, formation energy −8.76 eV per formula unit

### Na3TmTi2Nb2O12
Space group P1 (No. 1), 20 atoms in the conventional cell
Cell: a = 5.350 Å, b = 5.493 Å, c = 7.640 Å, α = 90.03 °, β = 90.06 °, γ = 90.41 °
Na ×1; neighbours 9 O at 2.27–3.02 Å
Na ×1; neighbours 10 O at 2.32–3.04 Å
Na ×1; neighbours 9 O at 2.36–3.05 Å
Tm ×1; neighbours 8 O at 2.26–2.44 Å
Ti ×1; neighbours 6 O at 1.85–2.11 Å
Ti ×1; neighbours 6 O at 1.81–2.14 Å
Nb ×1; neighbours 6 O at 1.88–2.10 Å
Nb ×1; neighbours 6 O at 1.85–2.15 Å
O ×1; neighbours 1 Nb at 1.88 Å, 1 Ti at 2.00 Å, 4 Na at 2.32–3.04 Å
O ×1; neighbours 1 Nb at 1.91 Å, 1 Ti at 1.98 Å, 3 Na at 2.27–2.81 Å
O ×1; neighbours 1 Ti at 1.91 Å, 1 Nb at 2.08 Å, 1 Tm at 2.26 Å, 1 Na at 2.40 Å
O ×1; neighbours 1 Ti at 1.93 Å, 1 Nb at 2.05 Å, 1 Tm at 2.26 Å, 2 Na at 2.36–3.05 Å
O ×1; neighbours 1 Ti at 1.86 Å, 1 Nb at 2.09 Å, 2 Na at 2.32–2.84 Å, 1 Tm at 2.44 Å
O ×1; neighbours 1 Ti at 1.81 Å, 1 Nb at 2.05 Å, 3 Na at 2.29–2.86 Å
O ×1; neighbours 1 Ti at 1.88 Å, 1 Nb at 2.10 Å, 1 Tm at 2.34 Å, 2 Na at 2.58–2.76 Å
O ×1; neighbours 1 Ti at 1.85 Å, 1 Nb at 2.15 Å, 2 Na at 2.39–2.82 Å, 1 Tm at 2.40 Å
O ×1; neighbours 1 Nb at 1.92 Å, 1 Ti at 2.11 Å, 1 Tm at 2.34 Å, 2 Na at 2.59–2.73 Å
O ×1; neighbours 1 Nb at 1.91 Å, 1 Ti at 2.14 Å, 2 Na at 2.38–2.82 Å, 1 Tm at 2.38 Å
O ×1; neighbours 1 Nb at 1.90 Å, 1 Ti at 2.09 Å, 2 Na at 2.32–2.84 Å, 1 Tm at 2.43 Å
O ×1; neighbours 1 Nb at 1.85 Å, 1 Ti at 2.06 Å, 3 Na at 2.29–2.82 Å
Volume 224.5 Å³ per formula unit, formation energy −60.48 eV per formula unit

### K2Na2MgPr2Nb2O10
Space group Pm (No. 6), 19 atoms in the conventional cell
Cell: a = 5.787 Å, b = 5.663 Å, c = 10.602 Å, β = 103.09 °
K ×1; neighbours 7 O at 2.76–3.27 Å
K ×1; neighbours 7 O at 2.55–3.43 Å
Na ×1; neighbours 4 O at 2.26–2.28 Å
Na ×1; neighbours 4 O at 2.30–2.32 Å
Pr ×1; neighbours 8 O at 2.42–2.52 Å
Pr ×1; neighbours 8 O at 2.44–2.53 Å
Mg ×1; neighbours 1 O at 1.98 Å
Nb ×1; neighbours 5 O at 1.88–1.95 Å
Nb ×1; neighbours 5 O at 1.80–1.97 Å
O ×2; neighbours 1 Nb at 1.96 Å, 1 Na at 2.32 Å, 2 Pr at 2.46 Å, 1 K at 3.09 Å
O ×2; neighbours 1 Nb at 1.94 Å, 1 Na at 2.28 Å, 2 Pr at 2.52 Å, 1 K at 3.06 Å
O ×2; neighbours 1 Nb at 1.97 Å, 1 Na at 2.30 Å, 2 Pr at 2.42–2.44 Å, 1 K at 3.27 Å
O ×2; neighbours 1 Nb at 1.95 Å, 1 Na at 2.26 Å, 2 Pr at 2.47–2.49 Å, 1 K at 3.43 Å
O ×1; neighbours 1 Nb at 1.80 Å, 3 K at 2.55–2.84 Å
O ×1; neighbours 1 Nb at 1.88 Å, 1 Mg at 1.98 Å, 3 K at 2.76–2.90 Å
Volume 338.4 Å³ per formula unit, formation energy −50.58 eV per formula unit

### LaVI5O16
Space group P2_1/c (No. 14), 92 atoms in the conventional cell
Cell: a = 7.496 Å, b = 18.015 Å, c = 12.560 Å, β = 124.29 °
La ×4; neighbours 9 O at 2.48–2.69 Å
V ×4; neighbours 6 O at 1.62–2.11 Å
I ×4; neighbours 4 O at 1.80–2.43 Å
I ×4; neighbours 3 O at 1.79–1.82 Å
I ×4; neighbours 3 O at 1.80–1.83 Å
I ×4; neighbours 3 O at 1.80–1.82 Å
I ×4; neighbours 4 O at 1.79–2.41 Å
O ×4; neighbours 1 I at 1.83 Å, 1 V at 2.04 Å
O ×4; neighbours 1 I at 1.80 Å, 1 La at 2.48 Å
O ×4; neighbours 1 I at 1.82 Å, 1 La at 2.60 Å
O ×4; neighbours 1 I at 1.82 Å, 1 V at 2.04 Å
O ×4; neighbours 1 I at 1.81 Å, 1 La at 2.54 Å
O ×4; neighbours 1 I at 1.79 Å, 1 La at 2.60 Å
O ×4; neighbours 1 I at 1.83 Å, 1 V at 1.98 Å
O ×4; neighbours 1 I at 1.81 Å, 1 La at 2.69 Å
O ×4; neighbours 1 I at 1.80 Å, 1 La at 2.51 Å
O ×4; neighbours 1 I at 1.80 Å, 1 La at 2.48 Å
O ×4; neighbours 1 I at 1.82 Å, 1 V at 1.98 Å
O ×4; neighbours 1 I at 1.81 Å, 1 La at 2.51 Å
O ×4; neighbours 1 I at 1.79 Å
O ×4; neighbours 1 I at 1.80 Å, 1 La at 2.61 Å
O ×4; neighbours 2 I at 1.84–2.43 Å, 1 V at 2.11 Å
O ×4; neighbours 1 V at 1.62 Å, 1 I at 2.41 Å
Volume 350.3 Å³ per formula unit, formation energy −24.39 eV per formula unit

### Ca5Mg
Space group Amm2 (No. 38), 12 atoms in the conventional cell
Cell: a = 6.157 Å, b = 4.007 Å, c = 19.061 Å
Ca ×2; neighbours 12 Ca at 3.77–4.01 Å
Ca ×2; neighbours 8 Ca at 3.66–4.01 Å, 4 Mg at 3.75 Å
Ca ×2; neighbours 10 Ca at 3.66–4.01 Å, 2 Mg at 3.86 Å
Ca ×2; neighbours 2 Mg at 3.58 Å, 10 Ca at 3.73–4.07 Å
Ca ×2; neighbours 2 Mg at 3.62 Å, 10 Ca at 3.81–4.07 Å
Mg ×2; neighbours 10 Ca at 3.58–3.86 Å
Volume 235.1 Å³ per formula unit, formation energy 0.15 eV per formula unit

### Rb3Ta2S11
Space group P2_1/c (No. 14), 64 atoms in the conventional cell
Cell: a = 11.771 Å, b = 7.921 Å, c = 18.986 Å, β = 104.68 °
Rb ×4; neighbours 12 S at 3.32–4.14 Å
Rb ×4; neighbours 10 S at 3.24–3.90 Å
Rb ×4; neighbours 10 S at 3.28–4.24 Å
Ta ×4; neighbours 7 S at 2.22–2.91 Å
Ta ×4; neighbours 7 S at 2.21–2.86 Å
S ×4; neighbours 1 Ta at 2.22 Å, 4 Rb at 3.38–4.01 Å
S ×4; neighbours 1 S at 2.10 Å, 1 Ta at 2.45 Å, 3 Rb at 3.34–3.53 Å
S ×4; neighbours 1 S at 2.10 Å, 1 Ta at 2.45 Å, 2 Rb at 3.38–3.47 Å
S ×4; neighbours 1 S at 2.09 Å, 1 Ta at 2.43 Å, 4 Rb at 3.35–3.90 Å
S ×4; neighbours 1 S at 2.09 Å, 2 Ta at 2.45–2.86 Å, 2 Rb at 3.36–3.41 Å
S ×4; neighbours 1 S at 2.08 Å, 2 Ta at 2.48–2.54 Å, 3 Rb at 3.54–4.24 Å
S ×4; neighbours 1 S at 2.08 Å, 1 Ta at 2.48 Å, 3 Rb at 3.42–3.88 Å
S ×4; neighbours 1 S at 2.09 Å, 2 Ta at 2.44–2.91 Å, 2 Rb at 3.28–3.60 Å
S ×4; neighbours 1 S at 2.09 Å, 1 Ta at 2.44 Å, 3 Rb at 3.43–3.67 Å
S ×4; neighbours 1 Ta at 2.21 Å, 3 Rb at 3.32–3.47 Å
S ×4; neighbours 1 S at 2.08 Å, 1 Ta at 2.48 Å, 3 Rb at 3.24–3.59 Å
Volume 428.1 Å³ per formula unit, formation energy −15.94 eV per formula unit